Crystal structures (computed, ±0.05 eV per atom)

### C3H8O2
Space group P2_1/c (No. 14), 52 atoms in the conventional cell
Cell: a = 6.038 Å, b = 7.840 Å, c = 9.081 Å, β = 110.51 °
H ×4 at 0.9080 0.7878 0.0241; neighbours 1 C at 1.09 Å
H ×4 at 0.6878 0.2603 0.3459; neighbours 1 C at 1.09 Å
H ×4 at 0.3430 0.2087 0.9172; neighbours 1 C at 1.09 Å
H ×4 at 0.9951 0.0793 0.6191; neighbours 1 C at 1.09 Å
H ×4 at 0.6239 0.0609 0.2411; neighbours 1 C at 1.09 Å
H ×4 at 0.1341 0.5293 0.7386; neighbours 1 C at 1.09 Å
H ×4 at 0.3096 0.5234 0.9418; neighbours 1 C at 1.09 Å
H ×4 at 0.2906 0.0369 0.0287; neighbours 1 C at 1.09 Å
C ×4 at 0.7233 0.6750 0.4892; neighbours 3 H at 1.09 Å, 1 O at 1.42 Å
C ×4 at 0.1651 0.5895 0.8526; neighbours 3 H at 1.09 Å, 1 O at 1.42 Å
C ×4 at 0.3724 0.8004 0.7700; neighbours 2 H at 1.09 Å, 2 O at 1.40 Å
O ×4 at 0.3995 0.2369 0.6529; neighbours 2 C at 1.40–1.42 Å
O ×4 at 0.2141 0.7335 0.3479; neighbours 2 C at 1.40–1.42 Å
Volume 100.7 Å³ per formula unit, formation energy -5.23 eV per formula unit

### C6H4O
Space group Pbcn (No. 60), 44 atoms in the conventional cell
Cell: a = 7.501 Å, b = 5.600 Å, c = 9.815 Å
H ×8 at 0.3427 0.1186 0.4613; neighbours 1 C at 1.08 Å
H ×8 at 0.3435 0.3008 0.6914; neighbours 1 C at 1.08 Å
C ×8 at 0.4128 0.3874 0.6084; neighbours 1 H at 1.08 Å, 2 C at 1.39 Å
C ×8 at 0.4979 0.3976 0.3716; neighbours 1 O at 1.38 Å, 2 C at 1.39 Å
C ×8 at 0.4113 0.2856 0.4792; neighbours 1 H at 1.08 Å, 2 C at 1.39 Å
O ×4 at 0.5000 0.2744 0.2500; neighbours 2 C at 1.38 Å
Volume 103.1 Å³ per formula unit, formation energy -1.22 eV per formula unit

### CH2O2
Space group P2_1 (No. 4), 20 atoms in the conventional cell
Cell: a = 3.499 Å, b = 5.574 Å, c = 9.896 Å, β = 90.64 °
H ×2 at 0.7250 0.8032 0.3854; neighbours 1 C at 1.10 Å
H ×2 at 0.2165 0.3029 0.1150; neighbours 1 C at 1.09 Å
H ×2 at 0.2111 0.2475 0.8305; neighbours 1 O at 1.00 Å
H ×2 at 0.7049 0.7457 0.6689; neighbours 1 O at 1.00 Å
C ×2 at 0.3828 0.1353 0.6582; neighbours 1 H at 1.10 Å, 2 O at 1.22–1.31 Å
C ×2 at 0.8893 0.6359 0.8413; neighbours 1 H at 1.09 Å, 2 O at 1.22–1.31 Å
O ×2 at 0.5474 0.9848 0.5908; neighbours 1 C at 1.22 Å
O ×2 at 0.0592 0.4864 0.9088; neighbours 1 C at 1.22 Å
O ×2 at 0.3301 0.1034 0.7880; neighbours 1 H at 1.00 Å, 1 C at 1.31 Å
O ×2 at 0.8276 0.6024 0.7116; neighbours 1 H at 1.00 Å, 1 C at 1.31 Å
Volume 48.2 Å³ per formula unit, formation energy -4.87 eV per formula unit

### C2H4O
Space group I4_1/a (No. 88), 112 atoms in the conventional cell, origin choice 2
Cell: a = 14.303 Å, c = 4.580 Å
H ×16 at 0.8873 0.8135 0.3349; neighbours 1 C at 1.09 Å
H ×16 at 0.7969 0.7528 0.5174; neighbours 1 C at 1.09 Å
H ×16 at 0.7409 0.9075 0.7222; neighbours 1 C at 1.09 Å
H ×16 at 0.8857 0.8106 0.7220; neighbours 1 C at 1.09 Å
C ×16 at 0.7854 0.9025 0.5291; neighbours 1 H at 1.09 Å, 2 O at 1.40–1.43 Å, 1 C at 1.51 Å
C ×16 at 0.8422 0.8138 0.5265; neighbours 3 H at 1.09 Å, 1 C at 1.51 Å
O ×16 at 0.7309 0.9032 0.2746; neighbours 2 C at 1.40–1.43 Å
Volume 58.6 Å³ per formula unit, formation energy -2.84 eV per formula unit

### CH2O
Space group C2/c (No. 15), 16 atoms in the conventional cell
Cell: a = 5.488 Å, b = 4.340 Å, c = 6.866 Å, β = 93.54 °
H ×8 at 0.9946 0.7405 0.1133; neighbours 1 C at 1.10 Å
C ×4 at 0.0000 0.3913 0.7500; neighbours 2 H at 1.10 Å, 1 O at 1.21 Å
O ×4 at 0.0000 0.6711 0.7500; neighbours 1 C at 1.21 Å
Volume 40.8 Å³ per formula unit, formation energy -1.68 eV per formula unit

### C3H2O4
Space group P4_12_12 (No. 92), 36 atoms in the conventional cell
Cell: a = 5.784 Å, c = 11.644 Å
H ×8 at 0.5969 0.7539 0.0551; neighbours 1 C at 1.09 Å
C ×4 at 0.3974 0.3974 0.5000; neighbours 2 H at 1.09 Å, 2 O at 1.43 Å
C ×8 at 0.2223 0.9097 0.2962; neighbours 2 O at 1.20–1.32 Å, 1 C at 1.52 Å
O ×8 at 0.6004 0.4022 0.4303; neighbours 2 C at 1.32–1.43 Å
O ×8 at 0.9015 0.6432 0.4092; neighbours 1 C at 1.20 Å
Volume 97.4 Å³ per formula unit, formation energy -7.55 eV per formula unit

### CH3O3
Space group P2_1/c (No. 14), 28 atoms in the conventional cell
Cell: a = 6.147 Å, b = 3.454 Å, c = 11.789 Å, β = 103.65 °
H ×4 at 0.6928 0.0190 0.2195; neighbours 1 O at 1.03 Å
H ×4 at 0.1855 0.6972 0.1116; neighbours 1 O at 0.97 Å
H ×4 at 0.0058 0.4590 0.1531; neighbours 1 O at 0.97 Å
C ×4 at 0.5955 0.0602 0.0518; neighbours 2 O at 1.22–1.29 Å, 1 C at 1.54 Å
O ×4 at 0.5633 0.9407 0.1503; neighbours 1 H at 1.03 Å, 1 C at 1.29 Å
O ×4 at 0.7538 0.2489 0.0365; neighbours 1 C at 1.22 Å
O ×4 at 0.1272 0.6411 0.1796; neighbours 2 H at 0.97 Å
Volume 60.8 Å³ per formula unit, formation energy -7.89 eV per formula unit

### CH2O2
Space group Pna2_1 (No. 33), 20 atoms in the conventional cell
Cell: a = 10.192 Å, b = 3.469 Å, c = 5.325 Å
H ×4 at 0.1063 0.0696 0.3286; neighbours 1 C at 1.09 Å
H ×4 at 0.8637 0.5498 0.3595; neighbours 1 O at 1.00 Å
C ×4 at 0.6585 0.3191 0.1652; neighbours 1 H at 1.09 Å, 2 O at 1.22–1.31 Å
O ×4 at 0.2231 0.6455 0.6367; neighbours 1 C at 1.22 Å
O ×4 at 0.9181 0.6471 0.5028; neighbours 1 H at 1.00 Å, 1 C at 1.31 Å
Volume 47.1 Å³ per formula unit, formation energy -4.89 eV per formula unit